## Crystal structure (calculated, machine-learned potential, ±5 kJ/mol per atom)

V6CoNi
Space group Pm-3 (No. 200), 8 atoms in the conventional cell
Cell: a = 4.667 Å
V ×6; neighbours 10 V at 2.32–2.86 Å, 2 Co at 2.61 Å, 2 Ni at 2.61 Å
Co ×1; neighbours 12 V at 2.61 Å
Ni ×1; neighbours 12 V at 2.61 Å
Volume 101.7 Å³ per formula unit, formation energy -117 kJ/mol
Same arrangement of atoms: Nb6PtGe, Mo6RuIr, V6CoIr, Nb6AlSi

---

## Crystal structures

### La3CrWS3O6
Space group P6_3/m (No. 176), 28 atoms in the conventional cell
Cell: a = 9.386 Å, c = 5.503 Å
La ×6 at 0.0911 0.4072 0.7500; neighbours 6 O at 2.44–2.69 Å, 4 S at 2.97–3.15 Å
Cr ×2 at 0.0000 0.0000 0.5000; neighbours 6 S at 2.38 Å
W ×2 at 0.3333 0.6667 0.2500; neighbours 6 O at 1.93 Å
S ×6 at 0.2262 0.1805 0.7500; neighbours 2 Cr at 2.38 Å, 4 La at 2.97–3.15 Å
O ×12 at 0.3633 0.5263 0.4751; neighbours 1 W at 1.93 Å, 3 La at 2.44–2.69 Å
Volume 209.9 Å³ per formula unit, formation energy −3774 kJ/mol

---

### BaVN2
Space group Cmce (No. 64), 32 atoms in the conventional cell
Cell: a = 5.776 Å, b = 11.742 Å, c = 7.691 Å
Ba ×8 at 0.0000 0.6690 0.5695; neighbours 8 N at 2.72–3.19 Å
V ×8 at 0.0000 0.9442 0.6421; neighbours 4 N at 1.83–1.93 Å, 1 V at 2.55 Å
N ×8 at 0.0000 0.6046 0.9096; neighbours 2 V at 1.88–1.93 Å, 4 Ba at 2.72–2.99 Å
N ×8 at 0.7500 0.8801 0.7500; neighbours 2 V at 1.83 Å, 4 Ba at 2.91–3.19 Å
Volume 65.2 Å³ per formula unit, formation energy −415 kJ/mol

---

### PmSe
Space group Fm-3m (No. 225), 8 atoms in the conventional cell
Cell: a = 5.850 Å
Pm ×4 at 0.0000 0.5000 0.0000; neighbours 6 Se at 2.93 Å
Se ×4 at 0.0000 0.0000 0.0000; neighbours 6 Pm at 2.93 Å
Volume 50.1 Å³ per formula unit, formation energy −421 kJ/mol
Same arrangement of atoms: TiO, CrN, RbS, SmO

---

### Li8Fe7VP12O48
Space group P1 (No. 1), 76 atoms in the conventional cell
Cell: a = 8.458 Å, b = 8.551 Å, c = 11.954 Å, α = 89.51 °, β = 89.56 °, γ = 89.72 °
Li: neighbours 4 O at 1.83–2.04 Å
V: neighbours 6 O at 1.76–1.96 Å
Fe: neighbours 6 O at 1.82–2.31 Å
P: neighbours 4 O at 1.50–1.62 Å
O: neighbours 1 P at 1.50–1.62 Å, 0 to 1 Fe at 1.82–2.31 Å, 0 to 1 Li at 1.83–2.04 Å, 0 to 1 V at 1.76–1.96 Å
Volume 864.5 Å³ per formula unit, formation energy −17021 kJ/mol